# JRh3B in Pm-3m (No. 221): J = La, Sm, Er, Tm and Lu (computed, ±0.05 eV per atom)

compound  a (Å)  volume per formula unit (Å³)  J–Rh distance (Å)  formation energy from the elements (eV per formula unit)
LaRh3B    4.239  76.2                          3.00               -3.29
SmRh3B    4.185  73.3                          2.96               -3.62
ErRh3B    4.144  71.2                          2.93               -3.96
TmRh3B    4.138  70.9                          2.93               -3.96
LuRh3B    4.125  70.2                          2.92               -4.06


# MSb in Fm-3m (No. 225): M = La, Nd, Sm, Gd, Er, Tm and Lu (±5 kJ/mol per atom)

compound  a (Å)  M–Sb distance (Å)  energy of formation (kJ/mol)
LaSb      6.476  3.24               -279
NdSb      6.299  3.15               -273
SmSb      6.244  3.12               -269
GdSb      6.184  3.09               -263
ErSb      6.095  3.05               -261
TmSb      6.083  3.04               -254
LuSb      6.027  3.01               -239


# TSb in Fm-3m (No. 225): T = Sc, Y and La (±0.05 eV per atom)

ScSb: a 5.824 Å; volume per formula unit 49.4 Å³; T–Sb distance 2.91 Å; formation energy -2.19 eV per formula unit. YSb: a 6.137 Å; volume per formula unit 57.8 Å³; T–Sb distance 3.07 Å; formation energy -2.77 eV per formula unit. LaSb: a 6.476 Å; volume per formula unit 67.9 Å³; T–Sb distance 3.24 Å; formation energy -2.89 eV per formula unit.


# JScS3 in Pnma (No. 62): J = La, Nd, Gd, Ho and Er (±3 kJ/mol per atom)

compound  a (Å)  b (Å)  c (Å)  volume per formula unit (Å³)  formation energy (kJ/mol)
LaScS3    7.174  9.564  6.526  111.9                         -1153
NdScS3    7.102  9.470  6.428  108.1                         -1127
GdScS3    7.028  9.432  6.364  105.5                         -1112
HoScS3    6.960  9.423  6.328  103.8                         -1118
ErScS3    6.940  9.427  6.312  103.2                         -1117


# LTmTl2 in Fm-3m (No. 225): L = Pr, Pm, Sm, Ho, Er and Lu (±0.05 eV per atom)

PrTmTl2: a 7.577 Å; volume per formula unit 108.8 Å³; L–Tl distance 3.28 Å; energy of formation -2.09 eV per formula unit. PmTmTl2: a 7.537 Å; volume per formula unit 107.1 Å³; L–Tl distance 3.26 Å; energy of formation -2.08 eV per formula unit. SmTmTl2: a 7.536 Å; volume per formula unit 107.0 Å³; L–Tl distance 3.26 Å; energy of formation -2.08 eV per formula unit. HoTmTl2: a 7.456 Å; volume per formula unit 103.6 Å³; L–Tl distance 3.23 Å; energy of formation -1.96 eV per formula unit. ErTmTl2: a 7.445 Å; volume per formula unit 103.2 Å³; L–Tl distance 3.22 Å; energy of formation -1.91 eV per formula unit. LuTmTl2: a 7.406 Å; volume per formula unit 101.6 Å³; L–Tl distance 3.21 Å; energy of formation -1.80 eV per formula unit.


# Eu2AuT in Fm-3m (No. 225): T = As, Sb and Bi

{"compound": "Eu2AuAs", "a (Å)": "7.442", "volume per formula unit (Å³)": "103.0", "T–Eu distance (Å)": "3.22", "formation energy (eV per formula unit)": "-4.17"}
{"compound": "Eu2AuSb", "a (Å)": "7.692", "volume per formula unit (Å³)": "113.8", "T–Eu distance (Å)": "3.33", "formation energy (eV per formula unit)": "-4.02"}
{"compound": "Eu2AuBi", "a (Å)": "7.774", "volume per formula unit (Å³)": "117.5", "T–Eu distance (Å)": "3.37", "formation energy (eV per formula unit)": "-3.74"}